## Lowest-energy products of mixtures of solids, 0 K (calculated)

Na2Te + Cr: no products of lower energy found

CaSe + Al2Se3 → CaAl2Se4
Formation energies (kJ/mol): CaSe −447; Al2Se3 −508; CaAl2Se4 −971.
ΔE = 1×(−971) − 1×(−447) − 1×(−508) = −16 ± 20 kJ/mol

Na2S + Y2S3 → 2 NaYS2
Formation energies (kJ/mol): Na2S −371.7; Y2S3 −1175.5; NaYS2 −837.5.
ΔE = 2×(−837.5) − 1×(−371.7) − 1×(−1175.5) ≈ −128 ± 18 kJ/mol